## Relaxed crystal structures (computed, ±0.03 eV per atom)

### TlLaS2O10
Space group P2_1/c (No. 14), 56 atoms in the conventional cell
Cell: a = 7.196 Å, b = 11.499 Å, c = 12.918 Å, β = 119.70 °
La ×4 at 0.8942 0.0852 0.6527; neighbours 8 O at 2.41–2.91 Å
Tl ×4 at 0.4178 0.3784 0.6602; neighbours 4 O at 2.63–3.10 Å
S ×4 at 0.3150 0.0752 0.5701; neighbours 4 O at 1.47–1.48 Å
S ×4 at 0.8718 0.4190 0.6271; neighbours 4 O at 1.44–1.50 Å
O ×4 at 0.5435 0.1021 0.6449; neighbours 1 S at 1.47 Å, 1 La at 2.48 Å
O ×4 at 0.1933 0.1385 0.6162; neighbours 1 S at 1.47 Å, 1 La at 2.50 Å, 1 Tl at 3.10 Å
O ×4 at 0.2404 0.1070 0.4449; neighbours 1 S at 1.48 Å, 1 La at 2.49 Å
O ×4 at 0.2768 0.9483 0.5692; neighbours 1 S at 1.48 Å, 1 La at 2.53 Å
O ×4 at 0.8448 0.2934 0.6412; neighbours 1 S at 1.48 Å, 1 La at 2.41 Å
O ×4 at 0.1035 0.4487 0.6940; neighbours 1 S at 1.49 Å, 1 La at 2.52 Å, 1 Tl at 2.63 Å
O ×4 at 0.7713 0.4499 0.5031; neighbours 1 S at 1.44 Å, 1 Tl at 2.71 Å
O ×4 at 0.7822 0.4870 0.6914; neighbours 1 S at 1.50 Å, 1 La at 2.47 Å, 1 Tl at 2.75 Å
O ×4 at 0.8518 0.2429 0.8825; neighbours 1 O at 1.20 Å
O ×4 at 0.9894 0.1847 0.8808; neighbours 1 O at 1.20 Å, 1 La at 2.91 Å
Volume 232.2 Å³ per formula unit, formation energy -24.90 eV per formula unit

### La5V3S6O7
Space group Pmn2_1 (No. 31), 42 atoms in the conventional cell
Cell: a = 3.793 Å, b = 10.189 Å, c = 17.858 Å
La ×2 at 0.0000 0.7324 0.7516; neighbours 4 O at 2.35–2.55 Å, 6 S at 3.10–3.83 Å
La ×2 at 0.0000 0.5326 0.1341; neighbours 4 O at 2.42–2.61 Å, 5 S at 3.02–3.21 Å
La ×2 at 0.0000 0.0842 0.9122; neighbours 5 O at 2.46–2.54 Å, 4 S at 2.95–3.10 Å
La ×2 at 0.5000 0.9131 0.0860; neighbours 5 O at 2.40–2.56 Å, 4 S at 2.96–3.15 Å
La ×2 at 0.5000 0.4726 0.8652; neighbours 4 O at 2.35–2.70 Å, 5 S at 3.04–3.22 Å
V ×2 at 0.5000 0.2538 0.0560; neighbours 2 O at 1.78–1.82 Å, 4 S at 2.47–2.56 Å
V ×2 at 0.5000 0.2519 0.4447; neighbours 2 O at 1.91–1.94 Å, 4 S at 2.50–2.57 Å
V ×2 at 0.5000 0.1876 0.7499; neighbours 2 O at 1.80 Å, 4 S at 2.43–2.56 Å
S ×2 at 0.0000 0.3518 0.9869; neighbours 2 V at 2.47 Å, 4 La at 3.04–3.21 Å
S ×2 at 0.5000 0.6431 0.2499; neighbours 2 V at 2.56 Å, 5 La at 3.02–3.83 Å
S ×2 at 0.0000 0.0382 0.7492; neighbours 2 V at 2.43 Å, 3 La at 2.95–3.12 Å
S ×2 at 0.5000 0.8555 0.8698; neighbours 2 V at 2.57 Å, 4 La at 3.10 Å
S ×2 at 0.5000 0.8531 0.6306; neighbours 2 V at 2.56 Å, 4 La at 3.13–3.15 Å
S ×2 at 0.5000 0.6466 0.0157; neighbours 2 V at 2.50 Å, 4 La at 2.99–3.22 Å
O ×2 at 0.5000 0.3849 0.1254; neighbours 1 V at 1.82 Å, 3 La at 2.43–2.55 Å
O ×2 at 0.0000 0.4036 0.2479; neighbours 4 La at 2.35–2.45 Å
O ×2 at 0.5000 0.2093 0.8506; neighbours 1 V at 1.81 Å, 3 La at 2.54–2.70 Å
O ×2 at 0.5000 0.3912 0.3710; neighbours 1 V at 1.94 Å, 3 La at 2.35–2.48 Å
O ×2 at 0.5000 0.1104 0.9993; neighbours 1 V at 1.78 Å, 3 La at 2.47–2.54 Å
O ×2 at 0.0000 0.7875 0.1503; neighbours 1 V at 1.80 Å, 3 La at 2.56–2.61 Å
O ×2 at 0.5000 0.0963 0.5041; neighbours 1 V at 1.91 Å, 3 La at 2.40–2.46 Å
Volume 345.0 Å³ per formula unit, formation energy -57.94 eV per formula unit

### La3SbO7
Space group Cmcm (No. 63), 44 atoms in the conventional cell
Cell: a = 11.125 Å, b = 7.574 Å, c = 7.728 Å
La ×4 at 0.0000 0.0000 0.0000; neighbours 8 O at 2.42–2.78 Å
La ×8 at 0.7267 0.7984 0.7500; neighbours 7 O at 2.33–2.69 Å
Sb ×4 at 0.0000 0.5000 0.5000; neighbours 6 O at 1.98–2.02 Å
O ×4 at 0.5000 0.9234 0.7500; neighbours 2 Sb at 2.02 Å, 2 La at 2.69 Å
O ×16 at 0.1243 0.6832 0.5352; neighbours 1 Sb at 1.98 Å, 3 La at 2.48–2.78 Å
O ×8 at 0.6305 0.5240 0.7500; neighbours 4 La at 2.33–2.42 Å
Volume 162.8 Å³ per formula unit, formation energy -35.41 eV per formula unit

### LaSb5O12
Space group R-3m (No. 166), 54 atoms in the conventional cell
Cell: a = 7.245 Å, c = 16.416 Å
La ×3 at 0.3333 0.6667 0.1667; neighbours 12 O at 2.66–2.70 Å
Sb ×9 at 0.5000 0.5000 0.0000; neighbours 6 O at 1.96 Å
Sb ×6 at 0.3333 0.6667 0.5152; neighbours 3 O at 1.97 Å
O ×18 at 0.5348 0.4652 0.1170; neighbours 2 Sb at 1.97 Å, 1 La at 2.66 Å
O ×18 at 0.5839 0.7919 0.0331; neighbours 2 Sb at 1.96 Å, 1 La at 2.70 Å
Volume 248.8 Å³ per formula unit, formation energy -35.39 eV per formula unit

### La9Sb5O5
Space group P4/n (No. 85), 38 atoms in the conventional cell, origin choice 2
Cell: a = 10.375 Å, c = 9.317 Å
La ×2 at 0.7500 0.7500 0.3325; neighbours 1 O at 2.44 Å, 5 Sb at 3.32–3.34 Å
La ×8 at 0.5468 0.3531 0.3461; neighbours 1 O at 2.39 Å, 5 Sb at 3.28–3.34 Å
La ×8 at 0.8308 0.9775 0.9980; neighbours 4 O at 2.31–2.59 Å, 4 Sb at 3.43–3.86 Å
Sb ×2 at 0.7500 0.7500 0.6916; neighbours 9 La at 3.28–3.80 Å
Sb ×8 at 0.4473 0.6525 0.2969; neighbours 8 La at 3.30–3.86 Å
O ×2 at 0.7500 0.7500 0.0705; neighbours 5 La at 2.44–2.59 Å
O ×8 at 0.6286 0.0255 0.9091; neighbours 4 La at 2.31–2.45 Å
Volume 501.4 Å³ per formula unit, formation energy -46.20 eV per formula unit

### La2SbO6
Space group P1 (No. 1), 18 atoms in the conventional cell
Cell: a = 5.690 Å, b = 6.432 Å, c = 7.715 Å, α = 89.54 °, β = 81.90 °, γ = 89.79 °
La ×1 at 0.5407 0.6097 0.2610; neighbours 8 O at 2.42–3.04 Å, 1 Sb at 3.22 Å
La ×1 at 0.9568 0.0797 0.2533; neighbours 8 O at 2.38–2.86 Å
La ×1 at 0.0357 0.9005 0.7558; neighbours 8 O at 2.41–3.05 Å, 1 Sb at 3.23 Å
La ×1 at 0.4547 0.4180 0.7521; neighbours 8 O at 2.41–2.94 Å
Sb ×1 at 0.4904 0.9864 0.9920; neighbours 6 O at 1.93–2.12 Å, 1 La at 3.22 Å
Sb ×1 at 0.9894 0.5086 0.5029; neighbours 6 O at 1.92–2.04 Å, 1 La at 3.23 Å
O ×1 at 0.6628 0.0844 0.7727; neighbours 1 Sb at 1.93 Å, 2 La at 2.41–2.46 Å
O ×1 at 0.6308 0.2704 0.0713; neighbours 1 Sb at 2.12 Å, 3 La at 2.65–2.94 Å
O ×1 at 0.7115 0.3597 0.4437; neighbours 1 Sb at 1.96 Å, 3 La at 2.42–2.64 Å
O ×1 at 0.7850 0.8529 0.0484; neighbours 1 Sb at 1.98 Å, 3 La at 2.46–2.53 Å
O ×1 at 0.8649 0.7676 0.4158; neighbours 1 Sb at 1.96 Å, 3 La at 2.38–3.05 Å
O ×1 at 0.8525 0.5555 0.7421; neighbours 1 Sb at 1.92 Å, 2 La at 2.42–2.46 Å
O ×1 at 0.1751 0.4036 0.2845; neighbours 1 Sb at 1.98 Å, 2 La at 2.46 Å
O ×1 at 0.1425 0.2316 0.5537; neighbours 1 Sb at 2.04 Å, 3 La at 2.65–2.86 Å
O ×1 at 0.2082 0.1435 0.9421; neighbours 1 Sb at 1.98 Å, 3 La at 2.43–2.65 Å
O ×1 at 0.2817 0.6504 0.5506; neighbours 1 Sb at 1.98 Å, 3 La at 2.45–2.54 Å
O ×1 at 0.3566 0.7263 0.9221; neighbours 1 Sb at 1.95 Å, 3 La at 2.41–3.04 Å
O ×1 at 0.3607 0.9514 0.2359; neighbours 1 Sb at 1.93 Å, 2 La at 2.43 Å
Volume 139.7 Å³ per formula unit, formation energy -23.90 eV per formula unit

### LaTiSbO6
Space group P312 (No. 149), 9 atoms in the conventional cell
Cell: a = 5.201 Å, c = 5.159 Å
La ×1 at 0.0000 0.0000 0.0000; neighbours 6 O at 2.45 Å
Ti ×1 at 0.6667 0.3333 0.5000; neighbours 6 O at 1.96 Å
Sb ×1 at 0.3333 0.6667 0.5000; neighbours 6 O at 1.97 Å
O ×6 at 0.6258 0.6241 0.7116; neighbours 1 Ti at 1.96 Å, 1 Sb at 1.97 Å, 1 La at 2.45 Å
Volume 120.9 Å³ per formula unit, formation energy -25.90 eV per formula unit

### ZnLa2SbO6
Space group R-3 (No. 148), 30 atoms in the conventional cell
Cell: a = 5.820 Å, c = 13.675 Å
La ×6 at 0.0000 0.0000 0.2532; neighbours 9 O at 2.38–2.92 Å
Zn ×3 at 0.0000 0.0000 0.5000; neighbours 6 O at 2.10 Å
Sb ×3 at 0.6667 0.3333 0.3333; neighbours 6 O at 2.10 Å
O ×18 at 0.0750 0.7422 0.5837; neighbours 1 Sb at 2.10 Å, 1 Zn at 2.10 Å, 3 La at 2.38–2.92 Å
Volume 133.7 Å³ per formula unit, formation energy -25.84 eV per formula unit